## Relaxed crystal structure (calculated, ±0.7 kcal/mol per atom)

RbCu3GeSe4
Space group P-43m (No. 215), 9 atoms in the conventional cell
Cell: a = 6.210 Å
Rb ×1 at 0.0000 0.0000 0.0000; neighbours 4 Se at 3.07 Å
Cu ×3 at 0.5000 0.0000 0.5000; neighbours 4 Se at 2.59 Å
Ge ×1 at 0.5000 0.5000 0.5000; neighbours 4 Se at 2.31 Å
Se ×4 at 0.7146 0.7146 0.7146; neighbours 1 Ge at 2.31 Å, 3 Cu at 2.59 Å, 1 Rb at 3.07 Å
Volume 239.5 Å³ per formula unit, formation energy -78 kcal/mol
Same arrangement of atoms: RbCoCu3Se4, Cu3PbScSe4, CaCu3VSe4, SrCu3ScSe4